Polymorphs of SnCl3O4 (calculated, ±1.2 kcal/mol)

1) P2_1/c, 169.8 Å³ per formula unit, relative energy 37.6 kcal/mol
   Sn: 3 O at 2.09–2.21 Å, 3 Cl at 2.31–2.41 Å
   Cl: 1 Sn at 2.31 Å
   Cl: 1 Sn at 2.41 Å
   Cl: 1 Sn at 2.32 Å
   O: 2 Sn at 2.09–2.12 Å
   O: 1 Sn at 2.21 Å
   O: 1 O at 1.19 Å
   O: 1 O at 1.19 Å

2) P2_1/c, 178.3 Å³ per formula unit, relative energy 0.0 kcal/mol
   Sn: 2 O at 1.97–2.63 Å, 3 Cl at 2.28 Å
   Cl: 1 Sn at 2.28 Å
   Cl: 1 Sn at 2.28 Å
   Cl: 1 Sn at 2.28 Å
   O: 1 O at 1.51 Å, 2 Sn at 1.97–2.63 Å
   O: 1 O at 1.28 Å
   O: 1 O at 1.26 Å
   O: 2 O at 1.26–1.28 Å

Reaction energies between solids at 0 K

2 SnCl2 + NaCl -> NaSn2Cl5
Formation energies (kJ/mol): SnCl2 -334.0; NaCl -412.8; NaSn2Cl5 -1082.5.
ΔE = 1×(-1082.5) − 2×(-334.0) − 1×(-412.8) ≈ -2 ± 6 kJ/mol

5 MoO3 + Eu2O3 -> Eu2Mo5O18
Formation energies (kJ/mol): MoO3 -753; Eu2O3 -1667; Eu2Mo5O18 -5571.
ΔE = 1×(-5571) − 5×(-753) − 1×(-1667) = -139 ± 40 kJ/mol

Ga2Se3 + MnSe -> MnGa2Se4
Formation energies (kJ/mol): Ga2Se3 -358; MnSe -185; MnGa2Se4 -561.
ΔE = 1×(-561) − 1×(-358) − 1×(-185) = -18 ± 20 kJ/mol

3 P2O5 + Al2O3 -> 2 AlP3O9
Formation energies (kJ/mol): P2O5 -1521.9; Al2O3 -1684.9; AlP3O9 -3381.2.
ΔE = 2×(-3381.2) − 3×(-1521.9) − 1×(-1684.9) ≈ -512 ± 40 kJ/mol

Na2S + 2 ZnS -> Na2Zn2S3
Formation energies (kJ/mol): Na2S -372; ZnS -202; Na2Zn2S3 -786.
ΔE = 1×(-786) − 1×(-372) − 2×(-202) = -10 ± 15 kJ/mol

7 B2O3 + 3 Rb2O -> 2 Rb3B7O12
Formation energies (kJ/mol): B2O3 -1294.8; Rb2O -324.0; Rb3B7O12 -5697.4.
ΔE = 2×(-5697.4) − 7×(-1294.8) − 3×(-324.0) ≈ -1359 ± 60 kJ/mol

Cr2Se3 + Nd2Se3 -> 2 NdCrSe3
Formation energies (kJ/mol): Cr2Se3 -349; Nd2Se3 -1064; NdCrSe3 -719.
ΔE = 2×(-719) − 1×(-349) − 1×(-1064) = -25 ± 30 kJ/mol

2 KBr + TcBr4 -> K2TcBr6
Formation energies (kJ/mol): KBr -387; TcBr4 -209; K2TcBr6 -1036.
ΔE = 1×(-1036) − 2×(-387) − 1×(-209) = -53 ± 6 kJ/mol

3 Ta2O5 + Pr2O3 -> 2 PrTa3O9
Formation energies (kJ/mol): Ta2O5 -2072.4; Pr2O3 -1797.9; PrTa3O9 -4133.7.
ΔE = 2×(-4133.7) − 3×(-2072.4) − 1×(-1797.9) ≈ -252 ± 40 kJ/mol

SnO2 + SO2 -> SnSO4
Formation energies (kJ/mol): SnO2 -578; SO2 -339; SnSO4 -910.
ΔE = 1×(-910) − 1×(-578) − 1×(-339) = 7 ± 13 kJ/mol

Polymorphs of SnCl2O2 (±3 kJ/mol)

1) P-1, 130.2 Å³ per formula unit, energy above the lowest 2.4 kJ/mol; a = 6.807 Å, b = 8.596 Å, c = 9.606 Å, α = 67.9 °, β = 89.4 °, γ = 89.5 °
   Sn: 5 Cl at 2.51–3.16 Å
   Cl: 2 to 3 Sn at 2.51–3.16 Å
   O: 1 O at 1.21 Å

2) P2_1/c, 124.9 Å³ per formula unit, energy above the lowest 0.0 kJ/mol; a = 7.120 Å, b = 6.920 Å, c = 10.195 Å, β = 95.8 °
   Sn: 5 Cl at 2.51–3.21 Å
   Cl: 2 to 3 Sn at 2.51–3.21 Å
   O: 1 O at 1.21 Å

3) P2_1/c, 128.8 Å³ per formula unit, energy above the lowest 7.6 kJ/mol; a = 9.131 Å, b = 6.773 Å, c = 9.423 Å, β = 117.8 °
   Sn: 4 Cl at 2.46–3.26 Å
   Cl: 2 Sn at 2.46–3.26 Å
   O: 1 O at 1.21 Å

Lowest-energy products of mixtures of solids, 0 K

SnCl2 + 2 Na -> Sn + 2 NaCl   -118 ± 2 kcal/mol
3 Hg2F2 + 2 Dy -> 6 Hg + 2 DyF3   -462 ± 6 kcal/mol
IrS2 + Zr -> Ir + ZrS2   -89 ± 3 kcal/mol
RbI + SnI4: no products of lower energy found
RuSe2 + 4 Na -> Ru + 2 Na2Se   -137 ± 6 kcal/mol
DyCl3 + Zr: no products of lower energy found

Crystal structure (±1.2 kcal/mol per atom)

SnH10C3NCl3
Space group Cmc2_1 (No. 36), 72 atoms in the conventional cell
Cell: a = 9.458 Å, b = 8.107 Å, c = 12.123 Å
Sn ×4 at 0.5000 0.9667 0.7559; neighbours 3 Cl at 2.50 Å
H ×4 at 0.5000 0.3308 0.4183; neighbours 1 N at 1.02 Å
H ×8 at 0.3710 0.5058 0.6044; neighbours 1 C at 1.09 Å
H ×8 at 0.3735 0.2881 0.5836; neighbours 1 C at 1.08 Å
H ×8 at 0.2786 0.4171 0.4904; neighbours 1 C at 1.09 Å
H ×4 at 0.5000 0.6829 0.4725; neighbours 1 C at 1.09 Å
H ×8 at 0.4054 0.5881 0.3624; neighbours 1 C at 1.09 Å
C ×8 at 0.3710 0.4075 0.5433; neighbours 3 H at 1.08 Å, 1 N at 1.48 Å
C ×4 at 0.5000 0.5825 0.4132; neighbours 3 H at 1.09 Å, 1 N at 1.48 Å
N ×4 at 0.5000 0.4247 0.4748; neighbours 1 H at 1.02 Å, 3 C at 1.48 Å
Cl ×4 at 0.5000 0.9853 0.9621; neighbours 1 Sn at 2.50 Å
Cl ×8 at 0.3159 0.7453 0.7645; neighbours 1 Sn at 2.50 Å
Volume 232.4 Å³ per formula unit, formation energy -189 kcal/mol

Reaction energies between solids at 0 K

2 SnCl2 + KCl ⟶ KSn2Cl5   -0.18 ± 0.06 eV
HfO2 + GeO2 ⟶ HfGeO4   -0.20 ± 0.1 eV
Ag2O + SeO2 ⟶ Ag2SeO3   -1.10 ± 0.18 eV

Bond lengths by coordination number

| bond | neighbours | average length, median (Å) | average length, middle 80% (Å) | crystals | example |
| --- | --- | --- | --- | --- | --- |
| Sn(IV)–Cl | 6 | 2.42 | 2.42–2.43 | 5 | Cs2SnCl6 |

Lowest-energy products of mixtures of solids, 0 K

SnCl4 + EuCl3: no products of lower energy found

NiO + Eu2O3: no products of lower energy found

ReO2 + Ta2O5: no products of lower energy found

UN2 + 2 Ho → U + 2 HoN
Formation energies (kJ/mol): UN2 -397.8891; Ho 0.0000; U 0.0000; HoN -369.1992.
ΔE = 1×(0.0000) + 2×(-369.1992) − 1×(-397.8891) − 2×(0.0000) ≈ -341 ± 40 kJ/mol

PuTe2 + ZrTe2: no products of lower energy found

CrI3 + NdI3: no products of lower energy found

DyF3 + CdF2: no products of lower energy found

17 Sm2Se3 + 12 GeSe2 → Sm10Se19 + 4 Sm6Ge3Se14
Formation energies (kJ/mol): Sm2Se3 -1049.867; GeSe2 -93.680; Sm10Se19 -5410.665; Sm6Ge3Se14 -3402.686.
ΔE = 1×(-5410.665) + 4×(-3402.686) − 17×(-1049.867) − 12×(-93.680) ≈ -50 ± 120 kJ/mol

Bi2Se3 + 5 Rh2Se3 → 8 RhSe2 + 2 BiRhSe
Formation energies (kJ/mol): Bi2Se3 -147.48; Rh2Se3 -244.07; RhSe2 -145.93; BiRhSe -138.63.
ΔE = 8×(-145.93) + 2×(-138.63) − 1×(-147.48) − 5×(-244.07) ≈ -77 ± 90 kJ/mol

Gd2S3 + Cr2S3: no products of lower energy found

3 SnCl4 + 4 Cr = Sn + 4 CrCl2 + 2 SnCl2   -640 ± 40 kJ/mol
3 CdF2 + 2 Eu = 3 Cd + 2 EuF3   -1101 ± 20 kJ/mol
SrBr2 + Fe: no products of lower energy found
RbF + Tc: no products of lower energy found

SnCl4 + Mo → MoCl2 + SnCl2   -23 ± 3 kcal/mol
Ce2Te3 + MnTe: no products of lower energy found
Eu2S3 + 2 K → 2 EuS + K2S   -83 ± 6 kcal/mol
3 ZrBr4 + 4 Dy → 3 DyBr2 + DyBr3 + 3 ZrBr   -255 ± 9 kcal/mol